Relaxed crystal structures (calculated, machine-learned potential, ±1.2 kcal/mol per atom)

### ZnSeO4
Space group Pnma (No. 62), 24 atoms in the conventional cell
Cell: a = 8.997 Å, b = 6.712 Å, c = 4.882 Å
Zn ×4 at 0.0000 0.5000 0.0000
Se ×4 at 0.8191 0.7500 0.4737
O ×8 at 0.8750 0.5456 0.3292
O ×4 at 0.8750 0.7500 0.7938
O ×4 at 0.8642 0.2500 0.9394
Volume 73.7 Å³ per formula unit, formation energy -165 kcal/mol

### VCl4
Space group C2/c (No. 15), 40 atoms in the conventional cell
Cell: a = 20.928 Å, b = 10.245 Å, c = 5.113 Å, β = 90.12 °
V ×8 at 0.3745 0.2492 0.7506
Cl ×8 at 0.1874 0.8732 0.5258
Cl ×8 at 0.4353 0.8697 0.4833
Cl ×8 at 0.0658 0.1288 0.4817
Cl ×8 at 0.3133 0.8729 0.0264
Volume 137.0 Å³ per formula unit, formation energy -143 kcal/mol

### SmH9C5N2O8
Space group C222_1 (No. 20), 100 atoms in the conventional cell
Cell: a = 6.700 Å, b = 18.745 Å, c = 8.505 Å
Sm ×4 at 0.5000 0.6430 0.7500
H ×8 at 0.3434 0.9935 0.6740
H ×8 at 0.2656 0.9094 0.6035
H ×4 at 0.0000 0.6832 0.7500
H ×4 at 0.5000 0.8493 0.7500
H ×4 at 0.2636 0.5000 0.5000
H ×8 at 0.6970 0.7867 0.5477
C ×4 at 0.0000 0.6247 0.7500
C ×4 at 0.5000 0.9072 0.7500
C ×4 at 0.9277 0.0000 0.5000
C ×8 at 0.7304 0.7417 0.4688
N ×8 at 0.3611 0.9396 0.6685
O ×8 at 0.5169 0.5501 0.5669
O ×8 at 0.1628 0.5935 0.7250
O ×8 at 0.6787 0.6807 0.5133
O ×8 at 0.3181 0.7452 0.6583
Volume 267.0 Å³ per formula unit, formation energy -626 kcal/mol